Crystal structures (calculated, from a machine-learned potential, ±0.03 eV/atom)

Hg7P2O10
Space group P2_1/c (No. 14), 38 atoms in the conventional cell
Cell: a = 6.233 Å, b = 9.946 Å, c = 9.573 Å, β = 95.60 °
Hg ×2 at 0.5000 0.0000 0.0000; neighbours 2 O at 2.02 Å
Hg ×4 at 0.8121 0.6165 0.8108; neighbours 4 O at 2.18–2.55 Å, 2 Hg at 2.65–2.69 Å
Hg ×4 at 0.9857 0.8489 0.9114; neighbours 3 O at 2.22–2.58 Å, 1 Hg at 2.69 Å
Hg ×4 at 0.2379 0.6407 0.8480; neighbours 3 O at 2.24–2.33 Å, 1 Hg at 2.65 Å
P ×4 at 0.5018 0.8508 0.6472; neighbours 4 O at 1.53–1.55 Å
O ×4 at 0.3190 0.4335 0.7687; neighbours 1 P at 1.55 Å, 2 Hg at 2.27–2.58 Å
O ×4 at 0.2756 0.9061 0.6629; neighbours 1 P at 1.53 Å, 1 Hg at 2.18 Å
O ×4 at 0.5428 0.6546 0.9915; neighbours 1 P at 1.54 Å, 2 Hg at 2.24–2.55 Å
O ×4 at 0.1864 0.0330 0.9364; neighbours 4 Hg at 2.02–2.51 Å
O ×4 at 0.5033 0.7050 0.7053; neighbours 1 P at 1.55 Å, 2 Hg at 2.26–2.33 Å
Volume 295.3 Å³ per formula unit, formation energy -1.249 eV/atom

---

KPdLaO3
Space group C2/m (No. 12), 24 atoms in the conventional cell
Cell: a = 13.382 Å, b = 3.972 Å, c = 7.394 Å, β = 105.63 °
K ×4 at 0.1422 0.5000 0.5656; neighbours 7 O at 2.69–2.92 Å
La ×4 at 0.3499 0.0000 0.9164; neighbours 7 O at 2.39–2.61 Å
Pd ×4 at 0.4937 0.5000 0.2276; neighbours 4 O at 2.00–2.06 Å
O ×4 at 0.1508 0.0000 0.2873; neighbours 1 Pd at 2.03 Å, 2 La at 2.49 Å, 3 K at 2.69–2.88 Å
O ×4 at 0.1660 0.0000 0.8639; neighbours 1 Pd at 2.06 Å, 3 La at 2.39–2.61 Å, 2 K at 2.92 Å
O ×4 at 0.4936 0.0000 0.2002; neighbours 2 Pd at 2.00 Å, 2 La at 2.43–2.47 Å, 2 K at 2.83–2.89 Å
Volume 94.6 Å³ per formula unit, formation energy -2.203 eV/atom

---

MgTiSiO5
Space group P1 (No. 1), 16 atoms in the conventional cell
Cell: a = 5.152 Å, b = 5.357 Å, c = 7.008 Å, α = 105.38 °, β = 102.07 °, γ = 107.95 °
Mg ×1 at 0.8407 0.7043 0.2911; neighbours 5 O at 1.99–2.25 Å
Mg ×1 at 0.1558 0.2978 0.6943; neighbours 5 O at 2.02–2.23 Å
Ti ×1 at 0.4945 0.0046 0.5074; neighbours 6 O at 1.75–2.03 Å
Ti ×1 at 0.5071 0.9938 0.0085; neighbours 6 O at 1.77–2.06 Å
Si ×1 at 0.1872 0.3212 0.2340; neighbours 4 O at 1.62–1.66 Å
Si ×1 at 0.8125 0.6797 0.7468; neighbours 4 O at 1.61–1.66 Å
O ×1 at 0.4718 0.3530 0.1605; neighbours 1 Si at 1.63 Å, 1 Ti at 2.02 Å, 1 Mg at 2.04 Å
O ×1 at 0.1876 0.1327 0.3875; neighbours 1 Si at 1.66 Å, 1 Ti at 2.02 Å, 2 Mg at 2.16–2.25 Å
O ×1 at 0.5281 0.6448 0.8204; neighbours 1 Si at 1.63 Å, 1 Ti at 2.03 Å, 1 Mg at 2.03 Å
O ×1 at 0.8114 0.8720 0.5961; neighbours 1 Si at 1.66 Å, 1 Ti at 2.02 Å, 2 Mg at 2.14–2.23 Å
O ×1 at 0.8016 0.3790 0.6016; neighbours 1 Si at 1.64 Å, 1 Ti at 1.97 Å, 1 Mg at 2.02 Å
O ×1 at 0.1015 0.7917 0.9406; neighbours 1 Si at 1.61 Å, 1 Ti at 1.92 Å
O ×1 at 0.1969 0.6229 0.3748; neighbours 1 Si at 1.63 Å, 1 Ti at 1.96 Å, 1 Mg at 2.02 Å
O ×1 at 0.8997 0.2058 0.0371; neighbours 1 Si at 1.62 Å, 1 Ti at 1.93 Å
O ×1 at 0.4031 0.0767 0.7376; neighbours 2 Ti at 1.75–2.06 Å, 1 Mg at 2.02 Å
O ×1 at 0.5986 0.9213 0.2398; neighbours 2 Ti at 1.77–2.03 Å, 1 Mg at 1.99 Å
Volume 84.1 Å³ per formula unit, formation energy -3.187 eV/atom

---

Tb2S3
Space group Pnma (No. 62), 20 atoms in the conventional cell
Cell: a = 7.258 Å, b = 3.881 Å, c = 15.111 Å
Tb ×4 at 0.2662 0.2500 0.9570; neighbours 7 S at 2.72–2.88 Å
Tb ×4 at 0.6387 0.2500 0.2956; neighbours 8 S at 2.73–3.05 Å
S ×4 at 0.5081 0.2500 0.1083; neighbours 5 Tb at 2.72–3.05 Å
S ×4 at 0.6511 0.2500 0.7188; neighbours 5 Tb at 2.73–2.87 Å
S ×4 at 0.8764 0.2500 0.9325; neighbours 5 Tb at 2.76–2.85 Å
Volume 106.4 Å³ per formula unit, formation energy -2.393 eV/atom